Relaxed crystal structure (computed, ±3 kJ/mol per atom)

SrMg3La11Ga9O34
Space group Cm (No. 8), 116 atoms in the conventional cell
Cell: a = 9.537 Å, b = 5.502 Å, c = 27.014 Å, β = 90.47 °
Sr ×2 at 0.1835 0.5000 0.7981; neighbours 10 O at 2.50–3.26 Å
La ×2 at 0.3214 0.0000 0.9637; neighbours 11 O at 2.46–3.06 Å
La ×2 at 0.4953 0.5000 0.6232; neighbours 11 O at 2.37–3.04 Å
La ×2 at 0.0202 0.0000 0.8756; neighbours 10 O at 2.41–3.37 Å
La ×2 at 0.3257 0.0000 0.4583; neighbours 12 O at 2.40–3.10 Å
La ×2 at 0.3467 0.0000 0.7022; neighbours 10 O at 2.28–3.22 Å
La ×2 at 0.1596 0.5000 0.2924; neighbours 12 O at 2.39–3.12 Å
La ×2 at 0.1643 0.5000 0.5381; neighbours 12 O at 2.37–3.09 Å
La ×2 at 0.4944 0.5000 0.1266; neighbours 12 O at 2.41–3.13 Å
La ×2 at 0.4973 0.5000 0.3734; neighbours 12 O at 2.40–3.11 Å
La ×2 at 0.3319 0.0000 0.2081; neighbours 12 O at 2.40–3.13 Å
La ×2 at 0.1653 0.5000 0.0416; neighbours 12 O at 2.40–3.22 Å
Mg ×2 at 0.1939 0.5000 0.9204; neighbours 5 O at 1.88–2.01 Å
Mg ×2 at 0.3332 0.0000 0.8282; neighbours 5 O at 1.88–2.03 Å
Mg ×2 at 0.1495 0.5000 0.6607; neighbours 5 O at 1.90–2.06 Å
Ga ×2 at 0.0015 0.0000 0.0012; neighbours 6 O at 1.86–2.01 Å
Ga ×2 at 0.4939 0.5000 0.4985; neighbours 6 O at 1.96–2.01 Å
Ga ×2 at 0.0309 0.0000 0.7552; neighbours 5 O at 1.81–1.98 Å
Ga ×2 at 0.3297 0.0000 0.5823; neighbours 6 O at 1.90–2.01 Å
Ga ×2 at 0.1615 0.5000 0.4155; neighbours 6 O at 1.96 Å
Ga ×2 at 0.4958 0.5000 0.2501; neighbours 6 O at 1.97 Å
Ga ×2 at 0.3285 0.0000 0.3330; neighbours 6 O at 1.97 Å
Ga ×2 at 0.3314 0.0000 0.0851; neighbours 6 O at 1.97–1.98 Å
Ga ×2 at 0.1633 0.5000 0.1674; neighbours 6 O at 1.96 Å
O ×4 at 0.2317 0.2405 0.8721; neighbours 2 Mg at 1.97–2.03 Å, 3 La at 2.41–3.10 Å, 1 Sr at 2.50 Å
O ×4 at 0.1089 0.2538 0.9663; neighbours 1 Ga at 1.98 Å, 1 Mg at 2.01 Å, 4 La at 2.46–3.06 Å
O ×2 at 0.3742 0.5000 0.9487; neighbours 1 Ga at 1.86 Å, 1 Mg at 1.88 Å, 4 La at 2.43–3.22 Å
O ×4 at 0.0447 0.7607 0.7009; neighbours 1 Ga at 1.98 Å, 1 Mg at 2.06 Å, 3 La at 2.37–3.17 Å, 1 Sr at 3.26 Å
O ×4 at 0.4609 0.2595 0.8013; neighbours 1 Ga at 1.94 Å, 1 Mg at 2.01 Å, 2 La at 2.47–3.22 Å, 2 Sr at 2.56–2.96 Å
O ×2 at 0.2147 0.0000 0.7720; neighbours 1 Ga at 1.81 Å, 1 Mg at 1.88 Å, 2 La at 2.28–3.37 Å, 2 Sr at 2.86 Å
O ×4 at 0.3843 0.7478 0.5333; neighbours 2 Ga at 1.96–1.99 Å, 4 La at 2.51–3.01 Å
O ×4 at 0.2781 0.7473 0.6327; neighbours 1 Mg at 1.99 Å, 1 Ga at 2.01 Å, 4 La at 2.42–3.08 Å
O ×2 at 0.1410 0.0000 0.5524; neighbours 2 Ga at 1.97–2.01 Å, 4 La at 2.37–3.10 Å
O ×2 at 0.0160 0.5000 0.6082; neighbours 1 Mg at 1.90 Å, 1 Ga at 1.90 Å, 4 La at 2.37–3.02 Å
O ×4 at 0.2187 0.2497 0.3679; neighbours 2 Ga at 1.96 Å, 4 La at 2.52–3.00 Å
O ×4 at 0.1038 0.2491 0.4636; neighbours 2 Ga at 1.97 Å, 4 La at 2.50–2.99 Å
O ×2 at 0.4710 0.0000 0.3863; neighbours 2 Ga at 1.97 Å, 4 La at 2.40–3.12 Å
O ×2 at 0.3513 0.5000 0.4451; neighbours 2 Ga at 1.97 Å, 4 La at 2.40–3.09 Å
O ×4 at 0.0533 0.7499 0.2023; neighbours 2 Ga at 1.97 Å, 4 La at 2.52–3.00 Å
O ×4 at 0.4381 0.2496 0.2980; neighbours 2 Ga at 1.97 Å, 4 La at 2.52–2.99 Å
O ×2 at 0.3053 0.5000 0.2208; neighbours 2 Ga at 1.97 Å, 4 La at 2.39–3.13 Å
O ×2 at 0.1859 0.0000 0.2798; neighbours 2 Ga at 1.97 Å, 4 La at 2.40–3.11 Å
O ×4 at 0.3875 0.7505 0.0370; neighbours 2 Ga at 1.97–2.01 Å, 4 La at 2.49–2.99 Å
O ×4 at 0.2733 0.7502 0.1327; neighbours 2 Ga at 1.97 Å, 4 La at 2.51–3.00 Å
O ×2 at 0.1418 0.0000 0.0545; neighbours 2 Ga at 1.96–1.98 Å, 4 La at 2.41–3.00 Å
O ×2 at 0.0215 0.5000 0.1142; neighbours 2 Ga at 1.96 Å, 4 La at 2.40–3.13 Å
Volume 708.7 Å³ per formula unit, formation energy -17243 kJ/mol